## Crystal structures (computed, ±0.05 eV per atom)

### Ta6Ga5
Space group P6_3/mmc (No. 194), 22 atoms in the conventional cell
Cell: a = 8.856 Å, c = 5.460 Å
Ta ×6 at 0.5000 0.0000 0.0000; neighbours 6 Ga at 2.68–2.90 Å, 6 Ta at 2.73–3.00 Å
Ta ×6 at 0.8475 0.6950 0.7500; neighbours 7 Ga at 2.71–2.85 Å, 10 Ta at 3.00–4.05 Å
Ga ×2 at 0.0000 0.0000 0.0000; neighbours 6 Ta at 2.71 Å, 2 Ga at 2.73 Å
Ga ×2 at 0.6667 0.3333 0.7500; neighbours 9 Ta at 2.77–2.90 Å
Ga ×6 at 0.2069 0.4138 0.7500; neighbours 8 Ta at 2.68–2.85 Å
Volume 185.4 Å³ per formula unit, formation energy -3.16 eV per formula unit

### VOF3
Space group P-1 (No. 2), 20 atoms in the conventional cell
Cell: a = 4.661 Å, b = 7.913 Å, c = 8.531 Å, α = 90.62 °, β = 93.82 °, γ = 90.29 °
V ×2 at 0.5036 0.7682 0.4754; neighbours 1 O at 1.56 Å, 3 F at 1.72–1.75 Å
V ×2 at 0.0074 0.7324 0.9758; neighbours 1 O at 1.56 Å, 3 F at 1.73–1.75 Å
O ×2 at 0.0937 0.8872 0.8765; neighbours 1 V at 1.56 Å
O ×2 at 0.5876 0.6114 0.3756; neighbours 1 V at 1.56 Å
F ×2 at 0.3611 0.2580 0.0147; neighbours 1 V at 1.73 Å
F ×2 at 0.8651 0.2424 0.5151; neighbours 1 V at 1.73 Å
F ×2 at 0.6198 0.9460 0.3771; neighbours 1 V at 1.75 Å
F ×2 at 0.6638 0.7388 0.6611; neighbours 1 V at 1.72 Å
F ×2 at 0.8317 0.2347 0.8383; neighbours 1 V at 1.73 Å
F ×2 at 0.8814 0.4474 0.1236; neighbours 1 V at 1.75 Å
Volume 78.5 Å³ per formula unit, formation energy -13.09 eV per formula unit

### K2CuNdBr6
Space group Fm-3m (No. 225), 40 atoms in the conventional cell
Cell: a = 10.913 Å
K ×8 at 0.7500 0.7500 0.2500; neighbours 12 Br at 3.86 Å
Nd ×4 at 0.0000 0.0000 0.0000; neighbours 6 Br at 2.82 Å
Cu ×4 at 0.0000 0.5000 0.0000; neighbours 6 Br at 2.63 Å
Br ×24 at 0.7414 0.0000 0.0000; neighbours 1 Cu at 2.63 Å, 1 Nd at 2.82 Å, 4 K at 3.86 Å
Volume 324.9 Å³ per formula unit, formation energy -16.98 eV per formula unit
Same arrangement of atoms: Cs2AgInCl6, Rb2LiAuF6, Sr2YCrO6, Na2LiAlF6

### MoP3O9
Space group Cc (No. 9), 156 atoms in the conventional cell
Cell: a = 13.420 Å, b = 19.467 Å, c = 9.578 Å, β = 127.22 °
Mo ×4 at 0.7275 0.7566 0.4581; neighbours 6 O at 2.07–2.10 Å
Mo ×4 at 0.7505 0.5895 0.9969; neighbours 6 O at 2.06–2.10 Å
Mo ×4 at 0.2478 0.5783 0.4944; neighbours 6 O at 2.08–2.11 Å
P ×4 at 0.0010 0.6902 0.2528; neighbours 4 O at 1.48–1.60 Å
P ×4 at 0.5147 0.5239 0.2717; neighbours 4 O at 1.48–1.58 Å
P ×4 at 0.1056 0.5313 0.6678; neighbours 4 O at 1.48–1.59 Å
P ×4 at 0.8948 0.5263 0.8309; neighbours 4 O at 1.48–1.59 Å
P ×4 at 0.5960 0.6978 0.6450; neighbours 4 O at 1.48–1.58 Å
P ×4 at 0.9700 0.6413 0.6981; neighbours 4 O at 1.48–1.59 Å
P ×4 at 0.3807 0.6948 0.8000; neighbours 4 O at 1.48–1.59 Å
P ×4 at 0.5920 0.6377 0.1464; neighbours 4 O at 1.48–1.58 Å
P ×4 at 0.3827 0.6363 0.3090; neighbours 4 O at 1.48–1.58 Å
O ×4 at 0.5287 0.9763 0.5159; neighbours 2 P at 1.58 Å
O ×4 at 0.5806 0.7677 0.7121; neighbours 2 P at 1.57 Å
O ×4 at 0.0045 0.5900 0.6037; neighbours 2 P at 1.59 Å
O ×4 at 0.9021 0.5961 0.7543; neighbours 2 P at 1.57 Å
O ×4 at 0.4725 0.7580 0.8542; neighbours 2 P at 1.59 Å
O ×4 at 0.4637 0.6430 0.9568; neighbours 2 P at 1.58 Å
O ×4 at 0.5781 0.5639 0.2002; neighbours 2 P at 1.57 Å
O ×4 at 0.4855 0.5802 0.3621; neighbours 2 P at 1.58 Å
O ×4 at 0.4631 0.6909 0.4608; neighbours 2 P at 1.58 Å
O ×4 at 0.5846 0.8295 0.3592; neighbours 1 P at 1.48 Å, 1 Mo at 2.10 Å
O ×4 at 0.5963 0.6897 0.2632; neighbours 1 P at 1.48 Å, 1 Mo at 2.07 Å
O ×4 at 0.8414 0.8322 0.6411; neighbours 1 P at 1.48 Å, 1 Mo at 2.08 Å
O ×4 at 0.1367 0.5033 0.8342; neighbours 1 P at 1.49 Å, 1 Mo at 2.08 Å
O ×4 at 0.7134 0.9454 0.1737; neighbours 1 P at 1.48 Å, 1 Mo at 2.08 Å
O ×4 at 0.5859 0.8628 0.8811; neighbours 1 P at 1.48 Å, 1 Mo at 2.09 Å
O ×4 at 0.8545 0.8363 0.1390; neighbours 1 P at 1.49 Å, 1 Mo at 2.08 Å
O ×4 at 0.8997 0.9907 0.1213; neighbours 1 P at 1.48 Å, 1 Mo at 2.11 Å
O ×4 at 0.7848 0.8933 0.8181; neighbours 1 P at 1.49 Å, 1 Mo at 2.10 Å
O ×4 at 0.2974 0.9654 0.3573; neighbours 1 P at 1.48 Å, 1 Mo at 2.09 Å
O ×4 at 0.1130 0.9817 0.4221; neighbours 1 P at 1.48 Å, 1 Mo at 2.06 Å
O ×4 at 0.3808 0.9679 0.7209; neighbours 1 P at 1.48 Å, 1 Mo at 2.09 Å
O ×4 at 0.3827 0.8314 0.5835; neighbours 1 P at 1.49 Å, 1 Mo at 2.10 Å
O ×4 at 0.1159 0.8588 0.2629; neighbours 1 P at 1.48 Å, 1 Mo at 2.10 Å
O ×4 at 0.1982 0.8619 0.6369; neighbours 1 P at 1.48 Å, 1 Mo at 2.08 Å
O ×4 at 0.3751 0.8121 0.0572; neighbours 1 P at 1.48 Å, 1 Mo at 2.08 Å
O ×4 at 0.1949 0.7903 0.1229; neighbours 1 P at 1.48 Å, 1 Mo at 2.09 Å
O ×4 at 0.2699 0.7129 0.7912; neighbours 1 P at 1.48 Å, 1 Mo at 2.08 Å
Volume 166.1 Å³ per formula unit, formation energy -29.82 eV per formula unit

### BaCaYb2
Space group Fm-3m (No. 225), 16 atoms in the conventional cell
Cell: a = 8.977 Å
Ba ×4 at 0.5000 0.5000 0.5000; neighbours 8 Yb at 3.89 Å, 6 Ca at 4.49 Å
Ca ×4 at 0.5000 0.5000 0.0000; neighbours 8 Yb at 3.89 Å, 6 Ba at 4.49 Å
Yb ×8 at 0.7500 0.7500 0.2500; neighbours 4 Ca at 3.89 Å, 4 Ba at 3.89 Å, 6 Yb at 4.49 Å
Volume 180.8 Å³ per formula unit, formation energy 0.07 eV per formula unit
Same arrangement of atoms: BeCrMn2, ScPd2Bi, Mg2PtZn, Ho2OsPd

### CsMoSCl2O2
Space group P2_1/c (No. 14), 56 atoms in the conventional cell
Cell: a = 7.293 Å, b = 18.444 Å, c = 11.277 Å, β = 99.35 °
Cs ×4 at 0.1966 0.8962 0.5282; neighbours 2 O at 3.03 Å, 7 Cl at 3.42–3.78 Å
Cs ×4 at 0.8123 0.5659 0.3399; neighbours 3 O at 2.97–3.21 Å, 5 Cl at 3.36–4.25 Å, 2 S at 3.63–4.23 Å
Mo ×4 at 0.5939 0.8945 0.3016; neighbours 2 O at 1.68–1.71 Å, 1 S at 2.36 Å, 2 Cl at 2.43–2.46 Å
Mo ×4 at 0.3251 0.8189 0.0109; neighbours 2 O at 1.67–2.45 Å, 2 S at 2.22–2.42 Å, 2 Cl at 2.41–2.44 Å
S ×4 at 0.1406 0.8459 0.1431; neighbours 1 O at 1.55 Å, 1 Mo at 2.22 Å
S ×4 at 0.5664 0.5961 0.5907; neighbours 2 Mo at 2.36–2.42 Å, 2 Cs at 3.63–4.23 Å
Cl ×4 at 0.7089 0.9163 0.5164; neighbours 1 Mo at 2.46 Å, 4 Cs at 3.56–3.78 Å
Cl ×4 at 0.3722 0.6236 0.3265; neighbours 1 Mo at 2.41 Å, 3 Cs at 3.36–4.25 Å
Cl ×4 at 0.0597 0.7336 0.3790; neighbours 1 Mo at 2.44 Å, 2 Cs at 3.50–3.57 Å
Cl ×4 at 0.1163 0.4572 0.2114; neighbours 1 Mo at 2.43 Å, 3 Cs at 3.43–3.51 Å
O ×4 at 0.1020 0.9105 0.0545; neighbours 1 S at 1.55 Å, 1 Mo at 2.45 Å, 2 Cs at 2.97–3.13 Å
O ×4 at 0.5727 0.8043 0.3185; neighbours 1 Mo at 1.68 Å
O ×4 at 0.3856 0.9337 0.3156; neighbours 1 Mo at 1.71 Å, 2 Cs at 3.03–3.21 Å
O ×4 at 0.4314 0.7594 0.5539; neighbours 1 Mo at 1.67 Å, 1 Cs at 3.04 Å
Volume 187.1 Å³ per formula unit, formation energy -10.21 eV per formula unit